Crystal structures (calculated, ±4 kJ/mol per atom)

Li2Zn3Ti6O16
Space group P2_1 (No. 4), 54 atoms in the conventional cell
Cell: a = 8.341 Å, b = 8.342 Å, c = 8.347 Å, β = 90.38 °
Li ×2 at 0.3739 0.6237 0.3734; neighbours 6 O at 2.09–2.13 Å
Li ×2 at 0.5079 0.5037 0.7524; neighbours 4 O at 1.96–1.98 Å
Ti ×2 at 0.1238 0.8666 0.3640; neighbours 6 O at 1.85–2.07 Å
Ti ×2 at 0.8607 0.1135 0.3677; neighbours 6 O at 1.84–2.08 Å
Ti ×2 at 0.6162 0.3735 0.3869; neighbours 6 O at 1.84–2.06 Å
Ti ×2 at 0.3728 0.1392 0.8677; neighbours 6 O at 1.83–2.09 Å, 1 Ti at 2.89 Å
Ti ×2 at 0.6333 0.8808 0.8840; neighbours 6 O at 1.87–2.05 Å, 1 Ti at 2.89 Å
Ti ×2 at 0.8833 0.6257 0.8870; neighbours 6 O at 1.86–2.07 Å
Zn ×2 at 0.9984 0.4945 0.2571; neighbours 4 O at 1.95 Å
Zn ×2 at 0.2485 0.2464 0.4932; neighbours 4 O at 1.96 Å
Zn ×2 at 0.2583 0.7559 0.9974; neighbours 4 O at 1.95 Å
O ×2 at 0.6288 0.6102 0.3592; neighbours 2 Ti at 1.91–1.99 Å, 1 Zn at 1.96 Å, 1 Li at 2.13 Å
O ×2 at 0.3927 0.3738 0.3599; neighbours 2 Ti at 1.88–2.05 Å, 1 Zn at 1.96 Å, 1 Li at 2.09 Å
O ×2 at 0.1097 0.1088 0.3602; neighbours 1 Zn at 1.97 Å, 3 Ti at 2.02–2.08 Å
O ×2 at 0.6423 0.1400 0.3726; neighbours 2 Ti at 1.84–1.96 Å, 2 Li at 1.98–2.13 Å
O ×2 at 0.8911 0.8931 0.3888; neighbours 2 Ti at 1.86–1.97 Å, 1 Zn at 1.96 Å
O ×2 at 0.8600 0.3600 0.3889; neighbours 1 Zn at 1.95 Å, 3 Ti at 2.04–2.07 Å
O ×2 at 0.1226 0.6426 0.3906; neighbours 2 Ti at 1.88–2.04 Å, 1 Zn at 1.96 Å, 1 Li at 2.11 Å
O ×2 at 0.3579 0.8757 0.3945; neighbours 2 Ti at 1.84–1.97 Å, 2 Li at 1.98–2.11 Å
O ×2 at 0.8628 0.3919 0.8557; neighbours 2 Ti at 1.85–1.97 Å, 1 Zn at 1.96 Å
O ×2 at 0.1068 0.6395 0.8601; neighbours 2 Ti at 1.88–1.93 Å, 1 Zn at 1.96 Å
O ×2 at 0.3910 0.8896 0.8592; neighbours 1 Zn at 1.95 Å, 3 Ti at 2.03–2.09 Å
O ×2 at 0.8547 0.8582 0.8615; neighbours 2 Ti at 1.87–1.97 Å, 1 Zn at 1.95 Å
O ×2 at 0.6100 0.1081 0.8760; neighbours 2 Ti at 1.91–2.00 Å, 1 Zn at 1.96 Å, 1 Li at 2.09 Å
O ×2 at 0.6410 0.6421 0.8935; neighbours 1 Li at 1.98 Å, 3 Ti at 1.99–2.03 Å
O ×2 at 0.1399 0.1110 0.8922; neighbours 2 Ti at 1.86–1.97 Å, 1 Zn at 1.95 Å
O ×2 at 0.3875 0.3566 0.8901; neighbours 2 Ti at 1.83–1.91 Å, 1 Li at 1.96 Å
Volume 290.4 Å³ per formula unit, formation energy -7533 kJ/mol

LiTmO3
Space group Pm-3m (No. 221), 5 atoms in the conventional cell
Cell: a = 3.598 Å
Li ×1 at 0.5000 0.5000 0.5000; neighbours 6 O at 1.80 Å
Tm ×1 at 0.0000 0.0000 0.0000; neighbours 12 O at 2.54 Å
O ×3 at 0.5000 0.5000 0.0000; neighbours 2 Li at 1.80 Å, 4 Tm at 2.54 Å
Volume 46.6 Å³ per formula unit, formation energy -943 kJ/mol
Same arrangement of atoms: TlAgCl3, LuUO3, YbNbO3, CsCaCl3

LiTmO2
Space group I4_1/amd (No. 141), 16 atoms in the conventional cell, origin choice 2
Cell: a = 4.384 Å, c = 10.096 Å
Li ×4 at 0.0000 0.7500 0.1250; neighbours 4 O at 2.21 Å
Tm ×4 at 0.5000 0.7500 0.8750; neighbours 6 O at 2.21–2.27 Å
O ×8 at 0.0000 0.2500 0.1505; neighbours 3 Tm at 2.21–2.27 Å, 2 Li at 2.21 Å
Volume 48.5 Å³ per formula unit, formation energy -1255 kJ/mol
Same arrangement of atoms: NaLaO2, LiErO2

LiTmO2
Space group P2_1/c (No. 14), 16 atoms in the conventional cell
Cell: a = 6.019 Å, b = 6.117 Å, c = 6.091 Å, β = 118.37 °
Li ×4 at 0.2183 0.1507 0.4484; neighbours 3 O at 1.93–2.05 Å
Tm ×4 at 0.2620 0.8705 0.0157; neighbours 6 O at 2.18–2.29 Å
O ×4 at 0.4937 0.1639 0.1698; neighbours 1 Li at 1.93 Å, 3 Tm at 2.18–2.25 Å
O ×4 at 0.0426 0.8901 0.2367; neighbours 2 Li at 2.01–2.05 Å, 3 Tm at 2.25–2.29 Å
Volume 49.3 Å³ per formula unit, formation energy -1256 kJ/mol

Li4UO5
Space group I4/m (No. 87), 20 atoms in the conventional cell
Cell: a = 6.662 Å, c = 4.424 Å
Li ×8 at 0.3140 0.9195 0.5000; neighbours 6 O at 2.02–2.32 Å
U ×2 at 0.0000 0.0000 0.0000; neighbours 6 O at 2.01–2.21 Å
O ×8 at 0.4133 0.2114 0.5000; neighbours 1 U at 2.01 Å, 5 Li at 2.02–2.32 Å
O ×2 at 0.5000 0.5000 0.0000; neighbours 4 Li at 2.16 Å, 2 U at 2.21 Å
Volume 98.2 Å³ per formula unit, formation energy -2665 kJ/mol
Same arrangement of atoms: Li4NpO5

LiUO3
Space group Pm-3m (No. 221), 5 atoms in the conventional cell
Cell: a = 4.250 Å
Li ×1 at 0.0000 0.0000 0.0000
U ×1 at 0.5000 0.5000 0.5000; neighbours 6 O at 2.13 Å
O ×3 at 0.5000 0.5000 0.0000; neighbours 2 U at 2.13 Å
Volume 76.8 Å³ per formula unit, formation energy -1413 kJ/mol
Same arrangement of atoms: AgZnF3, CdVO3


Crystal structure (±0.04 eV/atom)

Li2U2O5
Space group Imm2 (No. 44), 18 atoms in the conventional cell
Cell: a = 3.671 Å, b = 4.324 Å, c = 16.708 Å
Li ×2 at 0.0000 0.5000 0.0403; neighbours 5 O at 1.88–2.26 Å
Li ×2 at 0.5000 0.5000 0.2735; neighbours 4 O at 2.00–2.17 Å
U ×2 at 0.0000 0.0000 0.3563; neighbours 6 O at 2.19–2.40 Å
U ×2 at 0.5000 0.0000 0.1311; neighbours 5 O at 2.14–2.22 Å
O ×2 at 0.5000 0.0000 0.4280; neighbours 1 Li at 1.88 Å, 2 U at 2.19 Å
O ×2 at 0.0000 0.0000 0.0654; neighbours 2 U at 2.14 Å, 2 Li at 2.20 Å
O ×2 at 0.5000 0.0000 0.2638; neighbours 2 Li at 2.17 Å, 3 U at 2.22–2.40 Å
O ×2 at 0.0000 0.5000 0.3211; neighbours 2 Li at 2.00 Å, 2 U at 2.24 Å
O ×2 at 0.5000 0.5000 0.1194; neighbours 2 U at 2.17 Å, 2 Li at 2.26 Å
Volume 132.6 Å³ per formula unit, formation energy -3.002 eV/atom